# Relaxed crystal structures (calculated, ±0.05 eV per atom)

ScZr2Tc
Space group Imm2 (No. 44), 8 atoms in the conventional cell
Cell: a = 3.355 Å, b = 4.836 Å, c = 9.984 Å
Zr ×2 at 0.5000 0.5000 0.2514; neighbours 4 Tc at 2.94 Å, 4 Sc at 3.22–3.32 Å, 6 Zr at 3.22–3.35 Å
Zr ×2 at 0.5000 0.0000 0.0377; neighbours 4 Tc at 2.67–3.79 Å, 5 Sc at 3.03–4.26 Å, 6 Zr at 3.22–3.35 Å
Sc ×2 at 0.0000 0.5000 0.9648; neighbours 4 Tc at 2.76–3.70 Å, 9 Zr at 3.03–4.26 Å, 2 Sc at 3.35 Å
Tc ×2 at 0.0000 0.0000 0.2458; neighbours 8 Zr at 2.67–3.79 Å, 4 Sc at 2.76–3.70 Å, 2 Tc at 3.35 Å
Volume 81.0 Å³ per formula unit, formation energy -0.72 eV per formula unit

---

CrFeCo4Al2
Space group R-3m (No. 166), 24 atoms in the conventional cell
Cell: a = 4.030 Å, c = 19.758 Å
Al ×6 at 0.3333 0.6667 0.9173; neighbours 8 Co at 2.46–2.48 Å, 3 Cr at 2.84 Å, 3 Fe at 2.86 Å
Cr ×3 at 0.0000 0.0000 0.0000; neighbours 8 Co at 2.47 Å, 6 Al at 2.84 Å
Fe ×3 at 0.6667 0.3333 0.8333; neighbours 8 Co at 2.46 Å, 6 Al at 2.86 Å
Co ×6 at 0.6667 0.3333 0.9579; neighbours 1 Fe at 2.46 Å, 4 Al at 2.46 Å, 3 Cr at 2.47 Å, 6 Co at 2.85 Å
Co ×6 at 0.3333 0.6667 0.7923; neighbours 3 Fe at 2.46 Å, 4 Al at 2.47 Å, 1 Cr at 2.48 Å, 6 Co at 2.84 Å
Volume 92.6 Å³ per formula unit, formation energy -2.21 eV per formula unit
Same arrangement of atoms: Mn2Pd4InSb, TiMnNi4Sn2, VMnNi4Sn2, Mn2Cu4InSn

---

Nd3InC
Space group Pm-3m (No. 221), 5 atoms in the conventional cell
Cell: a = 5.054 Å
Nd ×3 at 0.5000 0.5000 0.0000; neighbours 2 C at 2.53 Å, 8 Nd at 3.57 Å, 4 In at 3.57 Å
In ×1 at 0.0000 0.0000 0.0000; neighbours 12 Nd at 3.57 Å
C ×1 at 0.5000 0.5000 0.5000; neighbours 6 Nd at 2.53 Å
Volume 129.1 Å³ per formula unit, formation energy -2.45 eV per formula unit
Same arrangement of atoms: Mn3SnC, Tb3AlC, Co3ZnC, Mn3AlC